# Relaxed crystal structures (computed, machine-learned potential, ±1.2 kcal/mol per atom)

### GaN
Space group P1 (No. 1), 100 atoms in the conventional cell
Cell: a = 10.555 Å, b = 11.075 Å, c = 12.631 Å, α = 92.74 °, β = 91.61 °, γ = 93.92 °
Ga: neighbours 0 to 4 N at 1.84–2.39 Å, 0 to 3 Ga at 2.44–2.49 Å
N: neighbours 0 to 2 N at 1.10–1.56 Å, 0 to 4 Ga at 1.84–2.39 Å
Volume 29.4 Å³ per formula unit, formation energy 7 kcal/mol

### SrCaV4O12
Space group P1 (No. 1), 18 atoms in the conventional cell
Cell: a = 5.032 Å, b = 5.045 Å, c = 9.649 Å, α = 90.72 °, β = 90.82 °, γ = 98.57 °
Sr ×1 at 0.9755 0.9611 0.0315
Ca ×1 at 0.4651 0.4862 0.5383
V ×1 at 0.0262 0.4682 0.7753
V ×1 at 0.9669 0.5283 0.2924
V ×1 at 0.5207 0.9949 0.7847
V ×1 at 0.4959 0.0198 0.3046
O ×1 at 0.6942 0.3133 0.7151
O ×1 at 0.8091 0.1986 0.2299
O ×1 at 0.2431 0.7721 0.2232
O ×1 at 0.2688 0.7391 0.7072
O ×1 at 0.1956 0.2272 0.7234
O ×1 at 0.3279 0.2837 0.3190
O ×1 at 0.7293 0.6977 0.2370
O ×1 at 0.7821 0.8253 0.7888
O ×1 at 0.0331 0.4614 0.9467
O ×1 at 0.9504 0.5367 0.4632
O ×1 at 0.4682 0.0385 0.9517
O ×1 at 0.5480 0.9478 0.4680
Volume 242.1 Å³ per formula unit, formation energy -1094 kcal/mol

### Li5Fe2C2P2O14
Space group P-1 (No. 2), 50 atoms in the conventional cell
Cell: a = 7.896 Å, b = 8.251 Å, c = 8.365 Å, α = 91.49 °, β = 96.09 °, γ = 104.15 °
Li ×2 at 0.7439 0.4788 0.1008
Li ×2 at 0.2407 0.9504 0.0895
Li ×2 at 0.8783 0.8371 0.2577
Li ×2 at 0.5647 0.0656 0.2656
Li ×2 at 0.3945 0.3400 0.2736
Fe ×2 at 0.4654 0.7127 0.3262
Fe ×2 at 0.9793 0.2281 0.3452
P ×2 at 0.7647 0.5110 0.4092
P ×2 at 0.2589 0.0070 0.4184
C ×2 at 0.5348 0.7898 0.0384
C ×2 at 0.0580 0.2675 0.0630
O ×2 at 0.4028 0.6714 0.0589
O ×2 at 0.9114 0.1648 0.0876
O ×2 at 0.8984 0.6984 0.0748
O ×2 at 0.6313 0.8664 0.1665
O ×2 at 0.4285 0.1624 0.1010
O ×2 at 0.1561 0.3349 0.1929
O ×2 at 0.6066 0.5305 0.2925
O ×2 at 0.8514 0.4016 0.3083
O ×2 at 0.3324 0.9027 0.3016
O ×2 at 0.0813 0.0247 0.3347
O ×2 at 0.8927 0.6869 0.4449
O ×2 at 0.7677 0.0791 0.4220
O ×2 at 0.2872 0.5619 0.4359
O ×2 at 0.3905 0.1783 0.4491
Volume 262.4 Å³ per formula unit, formation energy -1267 kcal/mol